Mixtures of solids and their lowest-energy products at 0 K (computed)

In2S3 + 2 Tm ⟶ 2 In + Tm2S3   -783 ± 20 kJ/mol
DyBr3 + Pb: no products of lower energy found

---

MnF2 + Pd: no products of lower energy found

SnSe2 + Er2Se3: no products of lower energy found

GeCl4 + AsCl5: no products of lower energy found

Pr2O3 + Pt: no products of lower energy found

CO2 + CdO -> CdCO3
Formation energies (kcal/mol): CO2 -102; CdO -61; CdCO3 -183.
ΔE = 1×(-183) − 1×(-102) − 1×(-61) = -20 ± 1.9 kcal/mol

WBr6 + 2 Tm -> W + 2 TmBr3
Formation energies (kcal/mol): WBr6 -71; Tm 0; W 0; TmBr3 -186.
ΔE = 1×(0) + 2×(-186) − 1×(-71) − 2×(0) = -301 ± 4 kcal/mol

Rb2Se + Al: no products of lower energy found

3 CeF4 + Lu -> 3 CeF3 + LuF3
Formation energies (kcal/mol): CeF4 -455.2; Lu 0.0; CeF3 -408.7; LuF3 -402.3.
ΔE = 3×(-408.7) + 1×(-402.3) − 3×(-455.2) − 1×(0.0) ≈ -263 ± 7 kcal/mol

SnS2 + 2 Mg -> Sn + 2 MgS
Formation energies (kcal/mol): SnS2 -35.6; Mg 0.0; Sn 0.0; MgS -80.5.
ΔE = 1×(0.0) + 2×(-80.5) − 1×(-35.6) − 2×(0.0) ≈ -125 ± 4 kcal/mol

5 MnO2 + 4 Np -> 3 Mn + 2 MnO + 4 NpO2
Formation energies (kcal/mol): MnO2 -126.74; Np 0.00; Mn 0.00; MnO -94.17; NpO2 -254.39.
ΔE = 3×(0.00) + 2×(-94.17) + 4×(-254.39) − 5×(-126.74) − 4×(0.00) ≈ -572 ± 9 kcal/mol

---

3 NbBr5 + 5 Tm → 3 Nb + 5 TmBr3   -2286 ± 40 kJ/mol
Nb2O5 + 2 HgO → Hg2Nb2O7   -27 ± 18 kJ/mol
ReCl4 + MoCl4: no products of lower energy found
TaBr5 + ZrBr4: no products of lower energy found

---

BeBr2 + PdBr2: no products of lower energy found
ThSe2 + Zr ⟶ ThSe + ZrSe   -14 ± 4 kcal/mol
SiBr4 + Ag: no products of lower energy found
WBr4 + 2 Ba ⟶ W + 2 BaBr2   -298 ± 3 kcal/mol
ZnF2 + 2 K ⟶ Zn + 2 KF   -87 ± 2 kcal/mol
2 CuO + Pb ⟶ Cu2PbO2   -21 ± 2 kcal/mol